## Crystal structures (computed, ±0.05 eV per atom)

### AsBr3
Space group P2_12_12_1 (No. 19), 16 atoms in the conventional cell
Cell: a = 4.184 Å, b = 9.997 Å, c = 12.008 Å
As ×4 at 0.4980 0.3038 0.2879; neighbours 3 Br at 2.34 Å
Br ×4 at 0.7757 0.1351 0.3830; neighbours 1 As at 2.34 Å
Br ×4 at 0.7576 0.4876 0.3679; neighbours 1 As at 2.34 Å
Br ×4 at 0.7789 0.3001 0.1183; neighbours 1 As at 2.35 Å
Volume 125.6 Å³ per formula unit, formation energy -1.93 eV per formula unit

### RhH9C3As3Br3O3
Space group P2_1/c (No. 14), 88 atoms in the conventional cell
Cell: a = 9.020 Å, b = 8.940 Å, c = 16.591 Å, β = 112.07 °
As ×4 at 0.7298 0.8495 0.5653; neighbours 2 O at 1.77 Å, 1 C at 1.90 Å, 1 Rh at 2.34 Å
As ×4 at 0.4575 0.0765 0.6256; neighbours 2 O at 1.77 Å, 1 C at 1.90 Å, 1 Rh at 2.35 Å
As ×4 at 0.3777 0.7182 0.0259; neighbours 2 O at 1.77 Å, 1 C at 1.91 Å, 1 Rh at 2.34 Å
H ×4 at 0.5169 0.7566 0.2517; neighbours 1 C at 1.09 Å
H ×4 at 0.0151 0.2426 0.9246; neighbours 1 C at 1.09 Å
H ×4 at 0.1641 0.5926 0.4932; neighbours 1 C at 1.09 Å
H ×4 at 0.7057 0.6466 0.7912; neighbours 1 C at 1.09 Å
H ×4 at 0.8767 0.8845 0.1183; neighbours 1 C at 1.09 Å
H ×4 at 0.5273 0.5502 0.7246; neighbours 1 C at 1.09 Å
H ×4 at 0.9828 0.7708 0.6823; neighbours 1 C at 1.09 Å
H ×4 at 0.3592 0.9891 0.0452; neighbours 1 C at 1.09 Å
H ×4 at 0.2696 0.8865 0.1085; neighbours 1 C at 1.09 Å
Rh ×4 at 0.2967 0.5945 0.8918; neighbours 3 As at 2.34 Å, 3 Br at 2.51 Å
C ×4 at 0.5769 0.6370 0.7732; neighbours 3 H at 1.09 Å, 1 As at 1.90 Å
C ×4 at 0.0837 0.2698 0.3832; neighbours 3 H at 1.09 Å, 1 As at 1.90 Å
C ×4 at 0.7196 0.1032 0.9545; neighbours 3 H at 1.09 Å, 1 As at 1.91 Å
Br ×4 at 0.2947 0.6440 0.3367; neighbours 1 Rh at 2.51 Å
Br ×4 at 0.9736 0.1196 0.5988; neighbours 1 Rh at 2.51 Å
Br ×4 at 0.8028 0.5262 0.2559; neighbours 1 Rh at 2.52 Å
O ×4 at 0.5803 0.7238 0.5692; neighbours 2 As at 1.77 Å
O ×4 at 0.6248 0.1061 0.3867; neighbours 2 As at 1.77 Å
O ×4 at 0.2989 0.3269 0.0457; neighbours 2 As at 1.77 Å
Volume 310.0 Å³ per formula unit, formation energy -11.90 eV per formula unit

### Ca3AsBr3
Space group Pm-3m (No. 221), 7 atoms in the conventional cell
Cell: a = 5.891 Å
Ca ×3 at 0.0000 0.5000 0.5000; neighbours 2 As at 2.95 Å, 4 Br at 2.95 Å
As ×1 at 0.5000 0.5000 0.5000; neighbours 6 Ca at 2.95 Å
Br ×3 at 0.5000 0.0000 0.0000; neighbours 4 Ca at 2.95 Å
Volume 204.5 Å³ per formula unit, formation energy -14.17 eV per formula unit
Same arrangement of atoms: MgCu3N3, Cu3ScN3, HfU3S3, Cu3NF3